Ca2HgGa polymorphs (computed, ±3 kJ/mol)

1) Fm-3m, 101.4 Å³ per formula unit, energy above the lowest 0.0 kJ/mol; a = 7.402 Å
   Ca (0.750, 0.250, 0.750): 4 Ga at 3.21 Å, 4 Hg at 3.21 Å, 6 Ca at 3.70 Å
   Ga (0.000, 0.000, 0.000): 8 Ca at 3.21 Å
   Hg (0.500, 0.000, 0.000): 8 Ca at 3.21 Å

2) Amm2, 101.3 Å³ per formula unit, energy above the lowest 0.1 kJ/mol; a = 3.663 Å, b = 7.436 Å, c = 7.438 Å
   Ca (0.000, 0.249, 0.375): 4 Ga at 3.20 Å, 4 Hg at 3.20 Å, 6 Ca at 3.66–3.74 Å
   Ga (0.500, 0.000, 0.123): 8 Ca at 3.20 Å
   Hg (0.500, 0.000, 0.626): 8 Ca at 3.20 Å

Ca2HgIn polymorphs

a) R3m, 118.5 Å³ per formula unit, relative energy 67.5 kJ/mol; a = 4.940 Å, c = 16.819 Å
   Ca (0.667, 0.333, 0.688): 3 In at 3.21 Å, 4 Ca at 3.41–3.60 Å, 4 Hg at 3.47–3.56 Å
   Ca (0.333, 0.667, 0.818): 3 Hg at 3.12 Å, 4 Ca at 3.41–3.60 Å, 4 In at 3.44–3.68 Å
   In (0.333, 0.667, 0.600): 3 Hg at 2.93 Å, 7 Ca at 3.21–3.68 Å
   Hg (0.667, 0.333, 0.894): 3 In at 2.93 Å, 7 Ca at 3.12–3.56 Å

b) Fm-3m, 108.6 Å³ per formula unit, relative energy 0.0 kJ/mol; a = 7.574 Å
   Ca (0.250, 0.250, 0.750): 4 Hg at 3.28 Å, 4 In at 3.28 Å, 6 Ca at 3.79 Å
   In (0.000, 0.000, 0.000): 8 Ca at 3.28 Å
   Hg (0.000, 0.000, 0.500): 8 Ca at 3.28 Å

Ca2InNbO6 polymorphs (±1.5 kcal/mol)

1) Fm-3m, 130.6 Å³ per formula unit, relative energy 39.9 kcal/mol; a = 8.053 Å
   Ca (0.750, 0.250, 0.750): 12 O at 2.85 Å
   Nb (0.500, 0.500, 0.500): 6 O at 1.95 Å
   In (0.500, 0.500, 0.000): 6 O at 2.08 Å
   O (0.258, 0.000, 0.000): 1 Nb at 1.95 Å, 1 In at 2.08 Å, 4 Ca at 2.85 Å

2) P2_1/c, 123.2 Å³ per formula unit, relative energy 0.0 kcal/mol; a = 5.492 Å, b = 5.696 Å, c = 9.592 Å, β = 124.8 °
   Ca (0.267, 0.555, 0.252): 8 O at 2.32–2.83 Å
   Nb (0.000, 0.000, 0.000): 6 O at 1.98 Å
   In (0.500, 0.500, 0.000): 6 O at 2.14 Å
   O (0.865, 0.039, 0.761): 1 Nb at 1.98 Å, 1 In at 2.14 Å, 2 Ca at 2.32–2.40 Å
   O (0.755, 0.712, 0.942): 1 Nb at 1.99 Å, 1 In at 2.15 Å, 3 Ca at 2.35–2.83 Å
   O (0.343, 0.690, 0.551): 1 Nb at 1.98 Å, 1 In at 2.14 Å, 3 Ca at 2.35–2.75 Å